Relaxed crystal structures (computed, machine-learned potential, ±0.05 eV per atom)

### K3BaCPO7
Space group P2_1/m (No. 11), 26 atoms in the conventional cell
Cell: a = 5.640 Å, b = 7.650 Å, c = 9.938 Å, β = 90.60 °
K ×2 at 0.2471 0.2500 0.4113; neighbours 7 O at 2.77–3.26 Å
K ×4 at 0.7461 0.9950 0.2621; neighbours 6 O at 2.59–2.73 Å
Ba ×2 at 0.2223 0.7500 0.0969; neighbours 9 O at 2.64–3.47 Å
P ×2 at 0.2821 0.2500 0.0916; neighbours 4 O at 1.54 Å
C ×2 at 0.2449 0.7500 0.4245; neighbours 3 O at 1.28 Å
O ×2 at 0.7428 0.2500 0.4464; neighbours 1 C at 1.28 Å, 4 K at 2.68–2.87 Å
O ×2 at 0.0412 0.7500 0.3643; neighbours 1 C at 1.29 Å, 3 K at 2.70–2.77 Å, 1 Ba at 2.86 Å
O ×2 at 0.4366 0.7500 0.3543; neighbours 1 C at 1.29 Å, 3 K at 2.73–2.92 Å, 1 Ba at 2.82 Å
O ×4 at 0.1592 0.0867 0.1489; neighbours 1 P at 1.54 Å, 2 Ba at 2.65–3.47 Å, 2 K at 2.69–2.93 Å
O ×2 at 0.5458 0.2500 0.1325; neighbours 1 P at 1.54 Å, 3 K at 2.59–3.26 Å, 1 Ba at 2.64 Å
O ×2 at 0.7332 0.7500 0.0642; neighbours 1 P at 1.55 Å, 2 K at 2.72 Å, 2 Ba at 2.77–2.90 Å
Volume 214.4 Å³ per formula unit, formation energy -32.60 eV per formula unit

---

### BaMgCo2PrO6
Space group Cm (No. 8), 22 atoms in the conventional cell
Cell: a = 20.201 Å, b = 4.102 Å, c = 3.350 Å, β = 90.06 °
Ba ×2 at 0.6419 0.5000 0.0005; neighbours 9 O at 2.67–3.07 Å
Pr ×2 at 0.4308 0.5000 0.9940; neighbours 10 O at 2.39–3.28 Å
Mg ×2 at 0.2600 0.5000 0.0008; neighbours 6 O at 2.09–2.38 Å
Co ×2 at 0.5247 0.0000 0.5011; neighbours 5 O at 1.80–2.06 Å
Co ×2 at 0.3280 0.0000 0.4968; neighbours 5 O at 1.94–2.07 Å
O ×2 at 0.5575 0.0000 0.0010; neighbours 2 Co at 1.80 Å, 2 Ba at 2.67 Å, 2 Pr at 3.28 Å
O ×2 at 0.5151 0.5000 0.4952; neighbours 2 Co at 2.06 Å, 2 Pr at 2.39 Å, 2 Ba at 3.05–3.07 Å
O ×2 at 0.2794 0.0000 0.9966; neighbours 2 Co at 1.94 Å, 2 Mg at 2.09 Å, 1 Ba at 2.78 Å
O ×2 at 0.3409 0.5000 0.4866; neighbours 2 Co at 2.07 Å, 2 Mg at 2.30–2.38 Å, 2 Pr at 2.45–2.49 Å
O ×2 at 0.4275 0.0000 0.5272; neighbours 2 Co at 1.97–2.01 Å, 4 Pr at 2.58–2.72 Å
O ×2 at 0.1945 0.5000 0.5000; neighbours 2 Mg at 2.13 Å, 4 Ba at 2.85 Å
Volume 138.8 Å³ per formula unit, formation energy -25.58 eV per formula unit

---

### Tm2AlGe3
Space group Pnma (No. 62), 24 atoms in the conventional cell
Cell: a = 6.695 Å, b = 4.099 Å, c = 17.437 Å
Tm ×4 at 0.1658 0.2500 0.7042; neighbours 9 Ge at 2.91–3.27 Å, 2 Al at 3.28 Å, 7 Tm at 3.67–4.10 Å
Tm ×4 at 0.1686 0.2500 0.9147; neighbours 7 Ge at 2.90–2.99 Å, 3 Al at 3.23–3.28 Å, 7 Tm at 3.67–4.26 Å
Al ×4 at 0.4518 0.2500 0.0645; neighbours 4 Ge at 2.53–2.66 Å, 5 Tm at 3.23–3.28 Å
Ge ×4 at 0.2541 0.2500 0.5341; neighbours 3 Al at 2.53–2.66 Å, 4 Tm at 2.91–3.02 Å
Ge ×4 at 0.0371 0.2500 0.1720; neighbours 2 Ge at 2.54–2.62 Å, 6 Tm at 2.90–3.27 Å
Ge ×4 at 0.1478 0.2500 0.3112; neighbours 1 Al at 2.53 Å, 2 Ge at 2.54–2.62 Å, 6 Tm at 2.95–3.04 Å
Volume 119.6 Å³ per formula unit, formation energy -4.17 eV per formula unit

---

### Na7ZnSn3Si3P3O24
Space group P1 (No. 1), 123 atoms in the conventional cell
Cell: a = 8.879 Å, b = 8.890 Å, c = 21.748 Å, α = 89.35 °, β = 89.23 °, γ = 60.18 °
Na: neighbours 5 to 8 O at 2.21–3.04 Å
Zn: neighbours 5 to 6 O at 1.93–2.33 Å
Si: neighbours 4 O at 1.58–1.66 Å
Sn: neighbours 6 O at 1.94–2.19 Å
P: neighbours 4 O at 1.49–1.57 Å
O: neighbours 0 to 1 P at 1.49–1.57 Å, 0 to 1 Zn at 1.93–2.33 Å, 1 to 3 Na at 2.21–3.04 Å, 0 to 1 Sn at 1.94–2.19 Å, 0 to 1 Si at 1.58–1.66 Å
Volume 496.4 Å³ per formula unit, formation energy -101.62 eV per formula unit

---

### La2CdTe4
Space group I-42d (No. 122), 28 atoms in the conventional cell
Cell: a = 9.324 Å, c = 10.016 Å
La ×8 at 0.7500 0.1221 0.3750; neighbours 8 Te at 3.14–3.48 Å, 4 La at 4.44 Å
Cd ×4 at 0.5000 0.5000 0.5000; neighbours 4 Te at 2.96 Å
Te ×16 at 0.6966 0.4300 0.1935; neighbours 1 Cd at 2.96 Å, 4 La at 3.14–3.48 Å
Volume 217.7 Å³ per formula unit, formation energy -9.42 eV per formula unit

---

### Li3Mn2P4O14
Space group P1 (No. 1), 23 atoms in the conventional cell
Cell: a = 4.963 Å, b = 6.894 Å, c = 8.146 Å, α = 89.63 °, β = 88.87 °, γ = 71.58 °
Li ×1 at 0.1656 0.3375 0.1440; neighbours 4 O at 1.91–2.03 Å
Li ×1 at 0.2785 0.9087 0.8368; neighbours 4 O at 1.91–2.05 Å
Li ×1 at 0.8229 0.6624 0.6354; neighbours 4 O at 1.91–2.14 Å
Mn ×1 at 0.2244 0.2707 0.4919; neighbours 6 O at 1.91–2.21 Å
Mn ×1 at 0.7951 0.7285 0.0109; neighbours 6 O at 2.05–2.33 Å
P ×1 at 0.3948 0.4744 0.8083; neighbours 4 O at 1.50–1.59 Å
P ×1 at 0.2106 0.9200 0.2208; neighbours 4 O at 1.49–1.60 Å
P ×1 at 0.8074 0.0838 0.6971; neighbours 4 O at 1.49–1.60 Å
P ×1 at 0.5943 0.5222 0.3240; neighbours 4 O at 1.51–1.60 Å
O ×1 at 0.0904 0.1231 0.6627; neighbours 1 P at 1.53 Å, 1 Mn at 1.95 Å, 1 Li at 2.05 Å
O ×1 at 0.1470 0.1229 0.3113; neighbours 1 P at 1.53 Å, 1 Mn at 1.91 Å, 1 Li at 2.03 Å
O ×1 at 0.2009 0.4932 0.9554; neighbours 1 P at 1.50 Å, 1 Li at 1.91 Å, 1 Mn at 2.19 Å
O ×1 at 0.2343 0.4774 0.6492; neighbours 1 P at 1.53 Å, 1 Mn at 1.94 Å, 1 Li at 2.04 Å
O ×1 at 0.3738 0.4083 0.3251; neighbours 1 P at 1.54 Å, 1 Mn at 1.92 Å, 1 Li at 1.97 Å
O ×1 at 0.6322 0.0776 0.5525; neighbours 1 P at 1.49 Å, 1 Mn at 2.11 Å
O ×1 at 0.6306 0.2561 0.8234; neighbours 2 P at 1.59 Å
O ×1 at 0.4194 0.7602 0.3417; neighbours 2 P at 1.60 Å
O ×1 at 0.3704 0.9309 0.0607; neighbours 1 P at 1.53 Å, 1 Li at 1.91 Å, 1 Mn at 2.16 Å
O ×1 at 0.5453 0.6351 0.8029; neighbours 1 P at 1.52 Å, 2 Li at 1.95–1.97 Å, 1 Mn at 2.33 Å
O ×1 at 0.7520 0.4907 0.1613; neighbours 1 P at 1.51 Å, 1 Li at 1.99 Å, 1 Mn at 2.10 Å
O ×1 at 0.7833 0.4782 0.4711; neighbours 1 P at 1.51 Å, 1 Li at 1.91 Å, 1 Mn at 2.21 Å
O ×1 at 0.8867 0.8869 0.7973; neighbours 1 P at 1.52 Å, 2 Li at 2.03–2.14 Å, 1 Mn at 2.17 Å
O ×1 at 0.9521 0.8587 0.1965; neighbours 1 P at 1.49 Å, 1 Mn at 2.05 Å
Volume 264.4 Å³ per formula unit, formation energy -58.09 eV per formula unit

* * *

Relaxed crystal structures (±1.2 kcal/mol per atom)

### AlH4P2O8F
Space group P2_1/c (No. 14), 64 atoms in the conventional cell
Cell: a = 8.639 Å, b = 4.742 Å, c = 15.568 Å, β = 95.10 °
Al ×4 at 0.6319 0.7601 0.2965; neighbours 2 F at 1.82 Å, 4 O at 1.83–1.92 Å
P ×4 at 0.6391 0.9830 0.6109; neighbours 4 O at 1.49–1.57 Å
P ×4 at 0.1478 0.7706 0.1434; neighbours 4 O at 1.50–1.57 Å
H ×4 at 0.1057 0.8018 0.5061; neighbours 1 O at 0.97 Å
H ×4 at 0.2908 0.9015 0.9293; neighbours 1 O at 0.98 Å
H ×4 at 0.9766 0.7578 0.2358; neighbours 1 O at 0.97 Å
H ×4 at 0.6063 0.7720 0.4859; neighbours 1 O at 0.99 Å
O ×4 at 0.1996 0.0129 0.6779; neighbours 1 P at 1.50 Å, 1 Al at 1.83 Å
O ×4 at 0.2764 0.9790 0.1347; neighbours 1 P at 1.50 Å, 1 Al at 1.84 Å
O ×4 at 0.5240 0.8963 0.3910; neighbours 1 P at 1.52 Å, 1 Al at 1.92 Å
O ×4 at 0.0277 0.8982 0.2023; neighbours 1 H at 0.97 Å, 1 P at 1.57 Å
O ×4 at 0.7086 0.8803 0.6960; neighbours 1 P at 1.49 Å, 1 Al at 1.87 Å
O ×4 at 0.2528 0.7943 0.4280; neighbours 1 H at 0.98 Å, 1 P at 1.57 Å
O ×4 at 0.6408 0.7725 0.0468; neighbours 1 H at 0.99 Å, 1 P at 1.57 Å
O ×4 at 0.0474 0.7364 0.0555; neighbours 1 H at 0.97 Å, 1 P at 1.56 Å
F ×4 at 0.4601 0.9581 0.7703; neighbours 2 Al at 1.82 Å
Volume 158.8 Å³ per formula unit, formation energy −825 kcal/mol

### LiTm2Ru
Space group Fm-3m (No. 225), 16 atoms in the conventional cell
Cell: a = 6.810 Å
Li ×4 at 0.5000 0.5000 0.5000; neighbours 8 Tm at 2.95 Å, 6 Ru at 3.41 Å
Tm ×8 at 0.2500 0.2500 0.2500; neighbours 4 Ru at 2.95 Å, 4 Li at 2.95 Å, 6 Tm at 3.41 Å
Ru ×4 at 0.5000 0.5000 0.0000; neighbours 8 Tm at 2.95 Å, 6 Li at 3.41 Å
Volume 79.0 Å³ per formula unit, formation energy −24 kcal/mol
Same arrangement of atoms: Zr2OsCo, MnTc2Si, MgTaIr2, TiCu2Sn

### Sc2Pt2O7
Space group Fd-3m (No. 227), 88 atoms in the conventional cell, origin choice 2
Cell: a = 9.814 Å
Sc ×16 at 0.2500 0.7500 0.5000; neighbours 8 O at 2.12–2.29 Å
Pt ×16 at 0.0000 0.7500 0.2500; neighbours 6 O at 1.98 Å
O ×48 at 0.3482 0.6250 0.1250; neighbours 2 Pt at 1.98 Å, 2 Sc at 2.29 Å
O ×8 at 0.6250 0.1250 0.6250; neighbours 4 Sc at 2.12 Å
Volume 118.2 Å³ per formula unit, formation energy −557 kcal/mol
Same arrangement of atoms: Tm2Pt2O7, Pb2Ir2O7, Co2Lu2O7, Lu2Pt2O7